## Crystal structures (calculated, ±0.03 eV/atom)

CdTa2P6O21
Space group Pnma (No. 62), 120 atoms in the conventional cell
Cell: a = 13.180 Å, b = 15.832 Å, c = 8.372 Å
Ta ×8 at 0.1334 0.9146 0.8394; neighbours 6 O at 1.94–1.97 Å
Cd ×4 at 0.8507 0.7500 0.1773; neighbours 6 O at 2.17–2.27 Å
P ×8 at 0.9723 0.4174 0.7942; neighbours 4 O at 1.46–1.58 Å
P ×8 at 0.1947 0.9294 0.4417; neighbours 4 O at 1.46–1.58 Å
P ×4 at 0.0330 0.2500 0.2136; neighbours 4 O at 1.46–1.59 Å
P ×4 at 0.2134 0.2500 0.4191; neighbours 4 O at 1.46–1.59 Å
O ×8 at 0.1610 0.5603 0.6164; neighbours 1 P at 1.54 Å, 1 Ta at 1.94 Å
O ×4 at 0.9000 0.7500 0.9258; neighbours 1 P at 1.46 Å, 1 Cd at 2.20 Å
O ×8 at 0.4648 0.3283 0.2724; neighbours 1 P at 1.54 Å, 1 Ta at 1.96 Å
O ×8 at 0.7601 0.1717 0.1613; neighbours 1 P at 1.54 Å, 1 Ta at 1.96 Å
O ×8 at 0.7667 0.3461 0.6009; neighbours 1 P at 1.46 Å, 1 Cd at 2.26 Å
O ×4 at 0.2256 0.2500 0.5924; neighbours 1 P at 1.46 Å, 1 Cd at 2.17 Å
O ×8 at 0.5305 0.0021 0.6588; neighbours 1 P at 1.54 Å, 1 Ta at 1.94 Å
O ×8 at 0.4033 0.4547 0.8436; neighbours 2 P at 1.58 Å
O ×8 at 0.5980 0.6054 0.4348; neighbours 1 P at 1.54 Å, 1 Ta at 1.97 Å
O ×8 at 0.4636 0.6520 0.2373; neighbours 1 P at 1.46 Å, 1 Cd at 2.27 Å
O ×8 at 0.2668 0.4965 0.4085; neighbours 1 P at 1.53 Å, 1 Ta at 1.94 Å
O ×4 at 0.9035 0.7500 0.6255; neighbours 2 P at 1.59 Å
Volume 436.7 Å³ per formula unit, formation energy -2.560 eV/atom

CdV2P4O14
Space group P-1 (No. 2), 21 atoms in the conventional cell
Cell: a = 4.760 Å, b = 6.966 Å, c = 7.727 Å, α = 89.34 °, β = 88.21 °, γ = 72.96 °
V ×1 at 0.5000 0.5000 0.0000; neighbours 6 O at 1.92–2.07 Å
V ×1 at 0.0000 0.0000 0.5000; neighbours 6 O at 1.92–2.15 Å
Cd ×1 at 0.0000 0.0000 0.0000; neighbours 6 O at 2.31–2.53 Å
P ×2 at 0.9630 0.6160 0.7519; neighbours 4 O at 1.48–1.57 Å
P ×2 at 0.3858 0.2090 0.7208; neighbours 4 O at 1.49–1.58 Å
O ×2 at 0.1955 0.4285 0.6696; neighbours 2 P at 1.57–1.58 Å
O ×2 at 0.1001 0.6687 0.9166; neighbours 1 P at 1.54 Å, 1 V at 2.04 Å, 1 Cd at 2.31 Å
O ×2 at 0.5101 0.2232 0.8997; neighbours 1 P at 1.54 Å, 1 V at 2.07 Å, 1 Cd at 2.53 Å
O ×2 at 0.6843 0.5611 0.7903; neighbours 1 P at 1.50 Å, 1 V at 1.92 Å
O ×2 at 0.3884 0.8426 0.4221; neighbours 1 P at 1.49 Å, 1 V at 1.93 Å
O ×2 at 0.1803 0.0755 0.7322; neighbours 1 P at 1.53 Å, 1 V at 2.15 Å, 1 Cd at 2.33 Å
O ×2 at 0.0792 0.2214 0.3792; neighbours 1 P at 1.48 Å, 1 V at 1.92 Å
Volume 244.8 Å³ per formula unit, formation energy -2.484 eV/atom